Relaxed crystal structures (calculated, machine-learned potential, ±0.05 eV/atom)

### K2In2HP2O10
Space group P2_12_12_1 (No. 19), 68 atoms in the conventional cell
Cell: a = 9.243 Å, b = 9.372 Å, c = 11.173 Å
K ×4; neighbours 8 O at 2.68–3.30 Å
K ×4; neighbours 8 O at 2.68–3.54 Å
In ×4; neighbours 6 O at 2.11–2.16 Å
In ×4; neighbours 6 O at 2.09–2.22 Å
P ×4; neighbours 4 O at 1.53 Å
P ×4; neighbours 4 O at 1.53–1.55 Å
H ×4; neighbours 1 O at 0.97 Å
O ×4; neighbours 1 P at 1.54 Å, 1 In at 2.13 Å, 3 K at 2.81–3.54 Å
O ×4; neighbours 1 P at 1.54 Å, 1 In at 2.13 Å, 1 K at 2.73 Å
O ×4; neighbours 1 P at 1.53 Å, 1 In at 2.13 Å, 1 K at 2.95 Å
O ×4; neighbours 1 P at 1.53 Å, 1 In at 2.10 Å, 1 K at 3.06 Å
O ×4; neighbours 1 H at 0.97 Å, 2 In at 2.12–2.16 Å, 1 K at 3.30 Å
O ×4; neighbours 2 In at 2.16–2.22 Å, 1 K at 2.77 Å
O ×4; neighbours 1 P at 1.53 Å, 1 In at 2.09 Å, 1 K at 2.68 Å
O ×4; neighbours 1 P at 1.55 Å, 1 In at 2.13 Å, 3 K at 2.91–2.95 Å
O ×4; neighbours 1 P at 1.53 Å, 1 In at 2.11 Å, 2 K at 2.68–2.80 Å
O ×4; neighbours 1 P at 1.53 Å, 1 In at 2.12 Å, 2 K at 2.86–3.09 Å
Volume 242.0 Å³ per formula unit, formation energy -2.168 eV/atom

---

### KInH8S2O12
Space group P2_1/c (No. 14), 96 atoms in the conventional cell
Cell: a = 10.463 Å, b = 10.596 Å, c = 9.124 Å, β = 101.77 °
K ×4; neighbours 11 O at 2.73–3.49 Å
In ×4; neighbours 6 O at 2.11–2.15 Å
H ×4; neighbours 1 O at 0.97 Å
H ×4; neighbours 1 O at 0.99 Å
H ×4; neighbours 1 O at 0.97 Å
H ×4; neighbours 1 O at 0.98 Å
H ×4; neighbours 1 O at 0.98 Å
H ×4; neighbours 1 O at 0.97 Å
H ×4; neighbours 1 O at 0.97 Å
H ×4; neighbours 1 O at 0.99 Å
S ×4; neighbours 4 O at 1.45–1.49 Å
S ×4; neighbours 4 O at 1.44–1.51 Å
O ×4; neighbours 1 S at 1.46 Å
O ×4; neighbours 1 S at 1.45 Å, 1 K at 3.37 Å
O ×4; neighbours 2 H at 0.97 Å, 1 K at 2.82 Å
O ×4; neighbours 1 S at 1.49 Å, 1 In at 2.12 Å
O ×4; neighbours 1 S at 1.44 Å, 2 K at 2.78–3.14 Å
O ×4; neighbours 2 H at 0.98 Å, 1 In at 2.15 Å, 1 K at 3.14 Å
O ×4; neighbours 2 H at 0.98 Å, 1 In at 2.15 Å, 1 K at 2.87 Å
O ×4; neighbours 2 H at 0.97 Å, 2 K at 2.73–2.84 Å
O ×4; neighbours 1 S at 1.51 Å, 1 In at 2.14 Å, 1 K at 3.49 Å
O ×4; neighbours 1 S at 1.45 Å, 1 K at 2.93 Å
O ×4; neighbours 1 S at 1.49 Å, 1 In at 2.12 Å
O ×4; neighbours 1 S at 1.50 Å, 1 In at 2.11 Å, 1 K at 2.97 Å
Volume 247.6 Å³ per formula unit, formation energy -1.494 eV/atom

---

### K2InHSi4O11
Space group P2_1/m (No. 11), 76 atoms in the conventional cell
Cell: a = 11.342 Å, b = 8.343 Å, c = 11.601 Å, β = 112.22 °
K ×2; neighbours 9 O at 2.76–3.11 Å
K ×2; neighbours 10 O at 2.72–3.50 Å
K ×2; neighbours 10 O at 2.73–3.24 Å
K ×2; neighbours 10 O at 2.86–3.45 Å
In ×4; neighbours 6 O at 2.11–2.19 Å
Si ×4; neighbours 4 O at 1.57–1.64 Å
Si ×4; neighbours 4 O at 1.58–1.64 Å
Si ×4; neighbours 4 O at 1.58–1.64 Å
Si ×4; neighbours 4 O at 1.58–1.64 Å
H ×2; neighbours 1 O at 0.96 Å
H ×2; neighbours 1 O at 0.97 Å
O ×2; neighbours 2 Si at 1.63 Å, 1 K at 3.27 Å
O ×4; neighbours 2 Si at 1.63 Å, 2 K at 2.76–3.50 Å
O ×4; neighbours 2 Si at 1.64 Å, 2 K at 2.78–3.11 Å
O ×2; neighbours 2 Si at 1.63 Å, 1 K at 2.97 Å
O ×2; neighbours 2 Si at 1.64 Å, 1 K at 2.78 Å
O ×4; neighbours 1 Si at 1.58 Å, 1 In at 2.13 Å, 2 K at 2.79–2.89 Å
O ×4; neighbours 2 Si at 1.63 Å, 2 K at 2.85–3.24 Å
O ×4; neighbours 2 Si at 1.63 Å, 2 K at 2.88–3.45 Å
O ×2; neighbours 2 Si at 1.63 Å
O ×4; neighbours 1 Si at 1.58 Å, 1 In at 2.19 Å, 2 K at 2.86–2.94 Å
O ×2; neighbours 1 H at 0.96 Å, 2 In at 2.16 Å, 3 K at 2.72–3.33 Å
O ×4; neighbours 1 Si at 1.58 Å, 1 In at 2.15 Å, 2 K at 2.73–2.86 Å
O ×2; neighbours 1 H at 0.97 Å, 2 In at 2.11 Å, 1 K at 3.11 Å
O ×4; neighbours 1 Si at 1.57 Å, 1 In at 2.11 Å, 2 K at 2.80–3.25 Å
Volume 254.1 Å³ per formula unit, formation energy -2.756 eV/atom

---

### Li2InHP2O8
Space group P2_1 (No. 4), 28 atoms in the conventional cell
Cell: a = 4.806 Å, b = 8.198 Å, c = 7.713 Å, β = 103.06 °
Li ×2; neighbours 4 O at 1.91–1.99 Å
Li ×2; neighbours 5 O at 1.92–2.41 Å
In ×2; neighbours 6 O at 2.11–2.16 Å
P ×2; neighbours 4 O at 1.52–1.57 Å
P ×2; neighbours 4 O at 1.52–1.54 Å
H ×2; neighbours 1 O at 1.02 Å
O ×2; neighbours 1 P at 1.52 Å, 1 Li at 1.99 Å, 1 In at 2.15 Å
O ×2; neighbours 1 P at 1.53 Å, 1 Li at 2.01 Å, 1 In at 2.11 Å
O ×2; neighbours 1 H at 1.02 Å, 1 P at 1.57 Å, 1 Li at 2.00 Å
O ×2; neighbours 1 P at 1.52 Å, 2 Li at 1.91–2.41 Å
O ×2; neighbours 1 P at 1.52 Å, 1 Li at 1.96 Å, 1 In at 2.16 Å
O ×2; neighbours 1 P at 1.54 Å, 1 Li at 1.92 Å, 1 In at 2.12 Å
O ×2; neighbours 1 P at 1.52 Å, 1 Li at 1.95 Å, 1 In at 2.14 Å
O ×2; neighbours 1 P at 1.54 Å, 1 Li at 1.94 Å, 1 In at 2.11 Å
Volume 148.0 Å³ per formula unit, formation energy -2.389 eV/atom

---

### InH5PNO5
Space group P4_32_12 (No. 96), 104 atoms in the conventional cell
Cell: a = 9.375 Å, c = 11.146 Å
In ×4; neighbours 6 O at 2.09–2.15 Å
In ×4; neighbours 6 O at 2.12–2.17 Å
P ×8; neighbours 4 O at 1.53–1.55 Å
H ×8; neighbours 1 N at 1.02 Å
H ×8; neighbours 1 N at 1.03 Å
H ×8; neighbours 1 O at 0.97 Å
H ×8; neighbours 1 N at 1.03 Å
H ×8; neighbours 1 N at 1.03 Å
N ×8; neighbours 4 H at 1.02 Å
O ×8; neighbours 1 P at 1.53 Å, 1 In at 2.17 Å
O ×8; neighbours 1 H at 0.97 Å, 2 In at 2.09–2.12 Å
O ×8; neighbours 1 P at 1.53 Å, 1 In at 2.15 Å
O ×8; neighbours 1 P at 1.54 Å, 1 In at 2.14 Å
O ×8; neighbours 1 P at 1.55 Å, 1 In at 2.15 Å
Volume 122.5 Å³ per formula unit, formation energy -1.495 eV/atom

---

### InH9P2N2O8
Space group Cc (No. 9), 88 atoms in the conventional cell
Cell: a = 9.295 Å, b = 17.308 Å, c = 6.685 Å, β = 134.03 °
In ×4; neighbours 6 O at 2.10–2.18 Å
P ×4; neighbours 4 O at 1.51–1.58 Å
P ×4; neighbours 4 O at 1.52–1.55 Å
H ×4; neighbours 1 N at 1.04 Å
H ×4; neighbours 1 N at 1.03 Å
H ×4; neighbours 1 N at 1.01 Å
H ×4; neighbours 1 N at 1.03 Å
H ×4; neighbours 1 O at 1.02 Å
H ×4; neighbours 1 N at 1.03 Å
H ×4; neighbours 1 N at 1.02 Å
H ×4; neighbours 1 N at 1.03 Å
H ×4; neighbours 1 N at 1.04 Å
N ×4; neighbours 4 H at 1.01–1.04 Å
N ×4; neighbours 4 H at 1.02–1.04 Å
O ×4; neighbours 1 P at 1.52 Å, 1 In at 2.11 Å
O ×4; neighbours 1 P at 1.53 Å, 1 In at 2.15 Å
O ×4; neighbours 1 H at 1.02 Å, 1 P at 1.58 Å
O ×4; neighbours 1 P at 1.51 Å, 1 In at 2.18 Å
O ×4; neighbours 1 P at 1.54 Å, 1 In at 2.10 Å
O ×4; neighbours 1 P at 1.55 Å, 1 In at 2.15 Å
O ×4; neighbours 1 P at 1.55 Å
O ×4; neighbours 1 P at 1.52 Å, 1 In at 2.11 Å
Volume 193.3 Å³ per formula unit, formation energy -1.455 eV/atom

---

### InH9P2N2O8
Space group Cc (No. 9), 88 atoms in the conventional cell
Cell: a = 9.631 Å, b = 9.261 Å, c = 9.831 Å, β = 118.33 °
In ×4; neighbours 6 O at 2.10–2.15 Å
P ×4; neighbours 4 O at 1.51–1.59 Å
P ×4; neighbours 4 O at 1.53 Å
H ×4; neighbours 1 O at 1.01 Å
H ×4; neighbours 1 N at 1.04 Å
H ×4; neighbours 1 N at 1.03 Å
H ×4; neighbours 1 N at 1.03 Å
H ×4; neighbours 1 N at 1.03 Å
H ×4; neighbours 1 N at 1.03 Å
H ×4; neighbours 1 N at 1.02 Å
H ×4; neighbours 1 N at 1.02 Å
H ×4; neighbours 1 N at 1.03 Å
N ×4; neighbours 4 H at 1.02–1.04 Å
N ×4; neighbours 4 H at 1.02–1.03 Å
O ×4; neighbours 1 P at 1.52 Å, 1 In at 2.11 Å
O ×4; neighbours 1 P at 1.53 Å, 1 In at 2.10 Å
O ×4; neighbours 1 P at 1.53 Å, 1 In at 2.15 Å
O ×4; neighbours 1 P at 1.55 Å, 1 In at 2.15 Å
O ×4; neighbours 1 P at 1.51 Å, 1 In at 2.15 Å
O ×4; neighbours 1 P at 1.53 Å, 1 In at 2.13 Å
O ×4; neighbours 1 H at 1.01 Å, 1 P at 1.59 Å
O ×4; neighbours 1 P at 1.54 Å
Volume 192.9 Å³ per formula unit, formation energy -1.457 eV/atom

---

### InH4P2NO8
Space group P2_1/c (No. 14), 64 atoms in the conventional cell
Cell: a = 9.659 Å, b = 8.173 Å, c = 9.762 Å, β = 116.58 °
In ×4; neighbours 6 O at 2.12–2.15 Å
P ×4; neighbours 4 O at 1.51–1.58 Å
P ×4; neighbours 4 O at 1.50–1.58 Å
H ×4; neighbours 1 N at 1.02 Å
H ×4; neighbours 1 N at 1.02 Å
H ×4; neighbours 1 N at 1.02 Å
H ×4; neighbours 1 N at 1.03 Å
N ×4; neighbours 4 H at 1.02 Å
O ×4; neighbours 1 P at 1.51 Å, 1 In at 2.12 Å
O ×4; neighbours 1 P at 1.52 Å, 1 In at 2.12 Å
O ×4; neighbours 1 P at 1.53 Å, 1 In at 2.13 Å
O ×4; neighbours 1 P at 1.58 Å
O ×4; neighbours 1 P at 1.52 Å, 1 In at 2.14 Å
O ×4; neighbours 1 P at 1.52 Å, 1 In at 2.15 Å
O ×4; neighbours 1 P at 1.50 Å, 1 In at 2.13 Å
O ×4; neighbours 1 P at 1.58 Å
Volume 172.3 Å³ per formula unit, formation energy -1.485 eV/atom